## Crystal structures (computed, from a machine-learned potential, ±3 kJ/mol per atom)

### Zn2NiO3
Space group Immm (No. 71), 12 atoms in the conventional cell
Cell: a = 2.991 Å, b = 4.217 Å, c = 8.965 Å
Zn ×4 at 0.0000 0.0000 0.6661; neighbours 6 O at 2.11–2.14 Å
Ni ×2 at 0.0000 0.0000 0.0000; neighbours 6 O at 2.09 Å
O ×2 at 0.0000 0.5000 0.0000; neighbours 2 Ni at 2.11 Å, 4 Zn at 2.11 Å
O ×4 at 0.0000 0.5000 0.6635; neighbours 2 Ni at 2.09 Å, 4 Zn at 2.11–2.14 Å
Volume 56.5 Å³ per formula unit, formation energy -907 kJ/mol

### ZnNi4O6
Space group Cmcm (No. 63), 44 atoms in the conventional cell
Cell: a = 2.872 Å, b = 9.530 Å, c = 14.637 Å
Zn ×4 at 0.5000 0.1601 0.2500; neighbours 6 O at 2.00–2.24 Å
Ni ×8 at 0.5000 0.3631 0.5440; neighbours 6 O at 1.87–2.04 Å
Ni ×8 at 0.0000 0.4062 0.1362; neighbours 6 O at 1.92–2.18 Å
O ×4 at 0.0000 0.5000 0.0000; neighbours 6 Ni at 2.04–2.18 Å
O ×8 at 0.0000 0.0490 0.3421; neighbours 3 Ni at 1.87–2.00 Å, 2 Zn at 2.24 Å
O ×8 at 0.5000 0.2759 0.4257; neighbours 5 Ni at 1.92–2.10 Å
O ×4 at 0.0000 0.3056 0.2500; neighbours 2 Ni at 1.92 Å, 2 Zn at 2.00 Å
Volume 100.1 Å³ per formula unit, formation energy -1257 kJ/mol

### ZnNi2O4
Space group Cm (No. 8), 28 atoms in the conventional cell
Cell: a = 9.983 Å, b = 5.770 Å, c = 5.860 Å, β = 125.28 °
Zn ×2 at 0.0015 0.0000 0.0239; neighbours 4 O at 1.93–1.98 Å
Zn ×2 at 0.6242 0.0000 0.8740; neighbours 6 O at 2.03–2.08 Å
Ni ×2 at 0.2478 0.0000 0.7324; neighbours 4 O at 1.93 Å
Ni ×4 at 0.3747 0.2502 0.3755; neighbours 6 O at 1.87–2.09 Å
Ni ×2 at 0.1258 0.5000 0.3750; neighbours 6 O at 1.88 Å
O ×2 at 0.3766 0.0000 0.5821; neighbours 3 Ni at 1.88–1.93 Å, 1 Zn at 2.04 Å
O ×4 at 0.6072 0.2300 0.5847; neighbours 3 Ni at 1.89–1.93 Å, 1 Zn at 2.08 Å
O ×2 at 0.8943 0.5000 0.1373; neighbours 4 Ni at 1.89–2.09 Å
O ×2 at 0.3583 0.5000 0.6102; neighbours 3 Ni at 1.90–2.06 Å, 1 Zn at 1.98 Å
O ×4 at 0.1435 0.7268 0.1627; neighbours 2 Ni at 1.88 Å, 2 Zn at 1.96–2.06 Å
O ×2 at 0.3707 0.5000 0.1692; neighbours 2 Ni at 1.87 Å, 2 Zn at 1.93–2.03 Å
Volume 68.9 Å³ per formula unit, formation energy -833 kJ/mol

* * *

## Crystal structures (±0.7 kcal/mol per atom)

ZnNi4O5
Space group C2/m (No. 12), 20 atoms in the conventional cell
Cell: a = 9.803 Å, b = 2.958 Å, c = 7.240 Å, β = 119.49 °
Zn ×2 at 0.0000 0.0000 0.0000; neighbours 6 O at 2.11 Å
Ni ×4 at 0.6000 0.0000 0.4008; neighbours 6 O at 2.07–2.09 Å
Ni ×4 at 0.6999 0.5000 0.7992; neighbours 6 O at 2.07–2.10 Å
O ×2 at 0.5000 0.5000 0.5000; neighbours 6 Ni at 2.09 Å
O ×4 at 0.6016 0.0000 0.8979; neighbours 4 Ni at 2.07–2.10 Å, 2 Zn at 2.11 Å
O ×4 at 0.2014 0.0000 0.3028; neighbours 5 Ni at 2.07–2.09 Å, 1 Zn at 2.11 Å
Volume 91.4 Å³ per formula unit, formation energy -308 kcal/mol

Zn2Ni9O13
Space group C2/m (No. 12), 48 atoms in the conventional cell
Cell: a = 9.555 Å, b = 2.867 Å, c = 16.133 Å, β = 98.89 °
Zn ×4 at 0.2188 0.0000 0.7299; neighbours 6 O at 2.00–2.24 Å
Ni ×2 at 0.0000 0.5000 0.0000; neighbours 6 O at 1.97–2.04 Å
Ni ×4 at 0.1472 0.5000 0.5402; neighbours 6 O at 1.86–2.04 Å
Ni ×4 at 0.2509 0.5000 0.9188; neighbours 6 O at 1.93–2.05 Å
Ni ×4 at 0.4386 0.5000 0.6252; neighbours 6 O at 1.93–2.19 Å
Ni ×4 at 0.4937 0.5000 0.8345; neighbours 6 O at 1.93–2.28 Å
O ×2 at 0.5000 0.5000 0.5000; neighbours 6 Ni at 2.04–2.19 Å
O ×4 at 0.3650 0.5000 0.7299; neighbours 2 Ni at 1.93 Å, 2 Zn at 2.00 Å
O ×4 at 0.2937 0.0000 0.5684; neighbours 5 Ni at 1.92–2.10 Å
O ×4 at 0.0868 0.5000 0.6447; neighbours 3 Ni at 1.86–2.01 Å, 2 Zn at 2.24 Å
O ×4 at 0.1257 0.5000 0.8128; neighbours 3 Ni at 1.93–1.98 Å, 2 Zn at 2.24 Å
O ×4 at 0.3841 0.0000 0.8877; neighbours 5 Ni at 1.97–2.04 Å
O ×4 at 0.1302 0.0000 0.9638; neighbours 6 Ni at 2.04–2.28 Å
Volume 218.3 Å³ per formula unit, formation energy -653 kcal/mol

ZnNiO2
Space group C2/m (No. 12), 32 atoms in the conventional cell
Cell: a = 15.725 Å, b = 2.903 Å, c = 11.154 Å, β = 134.33 °
Zn ×4 at 0.9186 0.0000 0.2464; neighbours 5 O at 1.99–2.16 Å
Zn ×4 at 0.8168 0.5000 0.3959; neighbours 4 O at 1.88–2.05 Å
Ni ×4 at 0.3252 0.0000 0.9185; neighbours 5 O at 1.93–2.17 Å
Ni ×4 at 0.0938 0.0000 0.2713; neighbours 5 O at 1.96–2.10 Å
O ×4 at 0.0774 0.0000 0.9282; neighbours 3 Ni at 1.93–1.96 Å, 1 Zn at 1.99 Å
O ×4 at 0.3113 0.0000 0.7226; neighbours 3 Ni at 2.04 Å, 2 Zn at 2.05 Å
O ×4 at 0.1812 0.5000 0.7761; neighbours 3 Zn at 1.94–2.02 Å, 2 Ni at 2.17 Å
O ×4 at 0.0596 0.5000 0.3691; neighbours 3 Zn at 1.88–2.16 Å, 2 Ni at 2.10 Å
Volume 45.5 Å³ per formula unit, formation energy -120 kcal/mol

ZnNi2O4
Space group P2_1 (No. 4), 14 atoms in the conventional cell
Cell: a = 2.927 Å, b = 9.144 Å, c = 4.949 Å, β = 107.04 °
Zn ×2 at 0.9052 0.7510 0.8049; neighbours 4 O at 1.99–2.08 Å
Ni ×2 at 0.4383 0.0688 0.7263; neighbours 6 O at 1.87–2.21 Å
Ni ×2 at 0.7124 0.9311 0.2725; neighbours 6 O at 1.87–2.22 Å
O ×2 at 0.6019 0.3880 0.4575; neighbours 3 Ni at 1.87–2.10 Å, 1 Zn at 2.08 Å
O ×2 at 0.1436 0.6121 0.5438; neighbours 3 Ni at 1.87–2.10 Å, 1 Zn at 2.07 Å
O ×2 at 0.4534 0.2498 0.9094; neighbours 2 Ni at 1.88 Å, 2 Zn at 1.99 Å
O ×2 at 0.9972 0.9991 0.9980; neighbours 4 Ni at 1.90–2.22 Å
Volume 63.3 Å³ per formula unit, formation energy -193 kcal/mol